# Relaxed crystal structures (computed, machine-learned potential, ±0.05 eV/atom)

### LiVCO5
Space group P1 (No. 1), 64 atoms in the conventional cell
Cell: a = 6.036 Å, b = 9.483 Å, c = 11.436 Å, α = 88.05 °, β = 88.91 °, γ = 89.88 °
Li: neighbours 5 to 6 O at 1.92–2.34 Å
V: neighbours 5 to 6 O at 1.58–2.72 Å
C: neighbours 3 O at 1.22–1.32 Å
O: neighbours 0 to 2 V at 1.58–2.72 Å, 0 to 3 Li at 1.92–2.34 Å, 0 to 1 C at 1.22–1.32 Å
Volume 81.8 Å³ per formula unit, formation energy -2.027 eV/atom

### V4O3F9
Space group P1 (No. 1), 32 atoms in the conventional cell
Cell: a = 5.116 Å, b = 5.298 Å, c = 16.958 Å, α = 83.08 °, β = 81.59 °, γ = 61.16 °
V ×1 at 0.5957 0.6455 0.1157; neighbours 2 O at 1.62–2.16 Å, 4 F at 1.89–1.95 Å
V ×1 at 0.1610 0.0962 0.6208; neighbours 2 O at 1.63–1.96 Å, 4 F at 1.92–2.00 Å
V ×1 at 0.2083 0.2755 0.2473; neighbours 1 O at 1.61 Å, 5 F at 1.91–2.06 Å
V ×1 at 0.7323 0.7554 0.7487; neighbours 1 O at 1.63 Å, 5 F at 1.93–2.00 Å
V ×1 at 0.8420 0.9037 0.3781; neighbours 1 O at 1.63 Å, 5 F at 1.89–2.02 Å
V ×1 at 0.3860 0.3648 0.8820; neighbours 1 O at 1.63 Å, 5 F at 1.92–1.98 Å
V ×1 at 0.9884 0.0063 0.9987; neighbours 4 F at 1.90 Å, 2 O at 1.99 Å
V ×1 at 0.4991 0.5016 0.4990; neighbours 4 F at 1.89–1.91 Å, 2 O at 1.99 Å
O ×1 at 0.3827 0.8451 0.5603; neighbours 2 V at 1.63–1.99 Å
O ×1 at 0.3875 0.7868 0.0424; neighbours 2 V at 1.62–2.00 Å
O ×1 at 0.5882 0.2235 0.9573; neighbours 2 V at 1.63–1.99 Å
O ×1 at 0.8958 0.4481 0.2079; neighbours 2 V at 1.61–2.16 Å
O ×1 at 0.4157 0.9300 0.7089; neighbours 2 V at 1.63–1.96 Å
O ×1 at 0.6178 0.1595 0.4370; neighbours 2 V at 1.63–1.99 Å
F ×1 at 0.8363 0.8421 0.0880; neighbours 2 V at 1.91–1.94 Å
F ×1 at 0.9154 0.3164 0.0603; neighbours 2 V at 1.91–1.95 Å
F ×1 at 0.3508 0.9212 0.1919; neighbours 2 V at 1.89–1.96 Å
F ×1 at 0.6284 0.0433 0.2870; neighbours 2 V at 1.89–2.06 Å
F ×1 at 0.3374 0.3502 0.5892; neighbours 2 V at 1.91–1.94 Å
F ×1 at 0.1309 0.5470 0.7929; neighbours 2 V at 1.98–2.00 Å
F ×1 at 0.4355 0.3975 0.1632; neighbours 2 V at 1.91–1.95 Å
F ×1 at 0.9337 0.9021 0.6646; neighbours 2 V at 1.92–1.94 Å
F ×1 at 0.1185 0.6908 0.4600; neighbours 2 V at 1.89–1.97 Å
F ×1 at 0.1519 0.5682 0.3140; neighbours 2 V at 1.91–2.02 Å
F ×1 at 0.8785 0.4085 0.6933; neighbours 2 V at 1.93–2.00 Å
F ×1 at 0.0914 0.0823 0.3382; neighbours 2 V at 1.93 Å
F ×1 at 0.8730 0.3143 0.5430; neighbours 2 V at 1.90–1.95 Å
F ×1 at 0.5822 0.5943 0.8410; neighbours 2 V at 1.93 Å
F ×1 at 0.6624 0.6509 0.4093; neighbours 2 V at 1.90–1.95 Å
F ×1 at 0.6600 0.0688 0.8118; neighbours 2 V at 1.92–1.94 Å
F ×1 at 0.0670 0.6940 0.9382; neighbours 2 V at 1.90–1.95 Å
F ×1 at 0.1459 0.1660 0.9100; neighbours 2 V at 1.90–1.95 Å
Volume 198.8 Å³ per formula unit, formation energy -2.935 eV/atom

### NaGa2Hf2P3S3O24
Space group P1 (No. 1), 105 atoms in the conventional cell
Cell: a = 8.470 Å, b = 8.485 Å, c = 22.185 Å, α = 89.95 °, β = 89.28 °, γ = 60.09 °
Na: neighbours 6 O at 2.30–2.95 Å
Hf: neighbours 6 O at 1.95–2.16 Å
Ga: neighbours 6 O at 1.84–2.20 Å
P: neighbours 4 O at 1.50–1.55 Å
S: neighbours 4 O at 1.44–1.48 Å
O: neighbours 0 to 1 P at 1.50–1.55 Å, 0 to 1 Hf at 1.95–2.16 Å, 0 to 1 S at 1.44–1.48 Å, 0 to 1 Ga at 1.84–2.20 Å, 0 to 1 Na at 2.30–2.95 Å
Volume 460.6 Å³ per formula unit, formation energy -2.415 eV/atom

### AlH12O5F5
Space group P1 (No. 1), 46 atoms in the conventional cell
Cell: a = 3.643 Å, b = 7.949 Å, c = 14.629 Å, α = 102.15 °, β = 96.76 °, γ = 94.27 °
Al ×1 at 0.8995 0.6665 0.5664; neighbours 5 F at 1.73–1.83 Å, 1 O at 1.91 Å
Al ×1 at 0.7569 0.9641 0.0104; neighbours 4 F at 1.68–1.83 Å, 1 O at 1.84 Å
H ×1 at 0.6299 0.7943 0.4309; neighbours 1 O at 0.98 Å
H ×1 at 0.9628 0.1702 0.9144; neighbours 1 O at 0.98 Å
H ×1 at 0.1409 0.0019 0.4133; neighbours 1 O at 0.97 Å
H ×1 at 0.4960 0.3901 0.9149; neighbours 1 O at 0.98 Å
H ×1 at 0.3401 0.5311 0.1171; neighbours 1 O at 0.97 Å
H ×1 at 0.1620 0.1278 0.5847; neighbours 1 O at 0.97 Å
H ×1 at 0.1452 0.3030 0.5532; neighbours 1 O at 0.97 Å
H ×1 at 0.0440 0.6539 0.1415; neighbours 1 O at 0.96 Å
H ×1 at 0.5454 0.6496 0.8497; neighbours 1 O at 1.00 Å
H ×1 at 0.4401 0.1892 0.3086; neighbours 1 O at 0.98 Å
H ×1 at 0.6805 0.5830 0.7459; neighbours 1 O at 1.00 Å
H ×1 at 0.1394 0.1427 0.2166; neighbours 1 O at 0.98 Å
H ×1 at 0.7577 0.2378 0.7134
H ×1 at 0.7057 0.7971 0.2349; neighbours 1 H at 0.74 Å
H ×1 at 0.8908 0.8002 0.2630; neighbours 1 H at 0.74 Å
H ×1 at 0.9199 0.2520 0.7512
H ×1 at 0.8777 0.6452 0.3939; neighbours 1 O at 0.97 Å
H ×1 at 0.5749 0.0600 0.8637; neighbours 1 O at 0.98 Å
H ×1 at 0.2524 0.5943 0.7496; neighbours 1 O at 1.00 Å
H ×1 at 0.1885 0.4151 0.2942; neighbours 1 F at 0.96 Å
H ×1 at 0.5667 0.1767 0.4701; neighbours 1 O at 0.99 Å
H ×1 at 0.0674 0.5510 0.9858; neighbours 1 O at 0.99 Å
H ×1 at 0.1290 0.9336 0.7166; neighbours 1 F at 0.99 Å
H ×1 at 0.5413 0.3049 0.1831; neighbours 1 F at 0.95 Å
O ×1 at 0.6211 0.1127 0.4081; neighbours 1 H at 0.99 Å, 1 O at 1.45 Å
O ×1 at 0.0191 0.4794 0.9204; neighbours 1 H at 0.99 Å, 1 O at 1.44 Å
O ×1 at 0.4828 0.5689 0.7868; neighbours 3 H at 1.00 Å
O ×1 at 0.3159 0.2346 0.2572; neighbours 2 H at 0.98 Å
O ×1 at 0.2271 0.6283 0.0996; neighbours 2 H at 0.96 Å
O ×1 at 0.3079 0.2151 0.5637; neighbours 2 H at 0.97 Å
O ×1 at 0.8429 0.7343 0.4479; neighbours 2 H at 0.97 Å, 1 Al at 1.91 Å
O ×1 at 0.7409 0.1006 0.9233; neighbours 2 H at 0.98 Å, 1 Al at 1.84 Å
O ×1 at 0.3677 0.9570 0.3936; neighbours 1 H at 0.97 Å, 1 O at 1.45 Å
O ×1 at 0.2586 0.3457 0.9299; neighbours 1 H at 0.98 Å, 1 O at 1.44 Å
F ×1 at 0.1442 0.5344 0.3124; neighbours 1 H at 0.96 Å
F ×1 at 0.2307 0.9566 0.7842; neighbours 1 H at 0.99 Å
F ×1 at 0.8554 0.4502 0.5095; neighbours 1 Al at 1.73 Å
F ×1 at 0.6868 0.7558 0.9490; neighbours 1 Al at 1.69 Å
F ×1 at 0.9424 0.6130 0.6824; neighbours 1 Al at 1.83 Å
F ×1 at 0.8293 0.0181 0.1290; neighbours 1 Al at 1.68 Å
F ×1 at 0.9720 0.8923 0.6232; neighbours 1 Al at 1.80 Å
F ×1 at 0.6371 0.3602 0.1377; neighbours 1 H at 0.95 Å
F ×1 at 0.4037 0.6732 0.5696; neighbours 2 Al at 1.82 Å
F ×1 at 0.2597 0.9799 0.0078; neighbours 2 Al at 1.82 Å
Volume 204.6 Å³ per formula unit, formation energy -1.489 eV/atom

### MgMo2W2Te2Se4S2
Space group P1 (No. 1), 13 atoms in the conventional cell
Cell: a = 3.295 Å, b = 3.295 Å, c = 37.983 Å, α = 89.04 °, β = 88.22 °, γ = 60.00 °
Mg ×1 at 0.9909 0.4580 0.4396; neighbours 2 Se at 2.82–2.89 Å
Te ×1 at 0.8099 0.4505 0.9463; neighbours 3 Mo at 2.68 Å, 6 Te at 3.29 Å
Te ×1 at 0.8446 0.4524 0.8470; neighbours 3 Mo at 2.68 Å, 6 Te at 3.29 Å
Mo ×1 at 0.4940 0.1181 0.8967; neighbours 6 Te at 2.68 Å, 6 Mo at 3.29 Å
Mo ×1 at 0.6127 0.1240 0.5576; neighbours 6 Se at 2.52 Å
W ×1 at 0.8860 0.4544 0.7220; neighbours 6 S at 2.44 Å
W ×1 at 0.3680 0.7932 0.3195; neighbours 6 Se at 2.53 Å
Se ×1 at 0.0500 0.4607 0.2757; neighbours 3 W at 2.53 Å
Se ×1 at 0.9308 0.4565 0.6013; neighbours 3 Mo at 2.52 Å
Se ×1 at 0.9614 0.4580 0.5138; neighbours 3 Mo at 2.53 Å, 1 Mg at 2.82 Å
Se ×1 at 0.0193 0.4591 0.3636; neighbours 3 W at 2.53 Å, 1 Mg at 2.89 Å
S ×1 at 0.5667 0.1217 0.6819; neighbours 3 W at 2.44 Å
S ×1 at 0.5386 0.1203 0.7621; neighbours 3 W at 2.44 Å
Volume 356.9 Å³ per formula unit, formation energy -0.532 eV/atom

### CuSiO3
Space group R-3 (No. 148), 90 atoms in the conventional cell
Cell: a = 14.409 Å, c = 7.733 Å
Cu ×18 at 0.3435 0.0763 0.6104; neighbours 4 O at 1.91–1.93 Å
Si ×18 at 0.4911 0.1171 0.2947; neighbours 4 O at 1.62 Å
O ×18 at 0.3931 0.2228 0.5433; neighbours 1 Si at 1.62 Å, 2 Cu at 1.92 Å
O ×18 at 0.3479 0.3832 0.6000; neighbours 1 Si at 1.62 Å, 2 Cu at 1.91 Å
O ×18 at 0.4851 0.2239 0.2480; neighbours 2 Si at 1.62 Å
Volume 77.3 Å³ per formula unit, formation energy -2.205 eV/atom

### Li5SbS
Space group P4/mmm (No. 123), 7 atoms in the conventional cell
Cell: a = 4.260 Å, c = 6.342 Å
Li ×1 at 0.0000 0.0000 0.5000; neighbours 8 Li at 2.80 Å, 4 Sb at 3.01 Å
Li ×4 at 0.0000 0.5000 0.2132; neighbours 2 S at 2.52 Å, 3 Li at 2.70–2.80 Å, 2 Sb at 2.80 Å
Sb ×1 at 0.5000 0.5000 0.5000; neighbours 12 Li at 2.80–3.01 Å
S ×1 at 0.0000 0.0000 0.0000; neighbours 8 Li at 2.52 Å
Volume 115.1 Å³ per formula unit, formation energy -1.027 eV/atom

### Ga3NO3
Space group P-6 (No. 174), 28 atoms in the conventional cell
Cell: a = 8.119 Å, c = 6.279 Å
Ga ×3 at 0.1711 0.7662 0.5000; neighbours 1 N at 1.85 Å, 3 O at 1.86–1.89 Å
Ga ×3 at 0.1745 0.7634 0.0000; neighbours 1 N at 1.81 Å, 3 O at 1.87–1.89 Å
Ga ×6 at 0.4044 0.1657 0.2558; neighbours 1 N at 1.83 Å, 3 O at 1.87 Å
N ×1 at 0.3333 0.6667 0.0000; neighbours 3 Ga at 1.81 Å
N ×3 at 0.3386 0.0250 0.5000; neighbours 3 Ga at 1.83–1.85 Å
O ×6 at 0.0257 0.6939 0.2471; neighbours 3 Ga at 1.87–1.89 Å
O ×1 at 0.3333 0.6667 0.5000; neighbours 3 Ga at 1.86 Å
O ×3 at 0.3204 0.0320 0.0000; neighbours 3 Ga at 1.87–1.89 Å
O ×2 at 0.6667 0.3333 0.7708; neighbours 3 Ga at 1.88 Å
Volume 89.6 Å³ per formula unit, formation energy -1.741 eV/atom